## Relaxed crystal structure (computed, from a machine-learned potential, ±5 kJ/mol per atom)

CH2BrCl
Space group C2/c (No. 15), 40 atoms in the conventional cell
Cell: a = 11.713 Å, b = 4.346 Å, c = 14.054 Å, β = 110.29 °
H ×8 at 0.1638 0.6489 0.5320; neighbours 1 C at 1.08 Å
H ×8 at 0.2142 0.7570 0.6640; neighbours 1 C at 1.08 Å
C ×8 at 0.1947 0.5695 0.6100; neighbours 2 H at 1.08 Å, 1 Cl at 1.76 Å, 1 Br at 1.93 Å
Br ×8 at 0.8448 0.8445 0.6349; neighbours 1 C at 1.93 Å
Cl ×8 at 0.0804 0.3355 0.6272; neighbours 1 C at 1.76 Å
Volume 83.9 Å³ per formula unit, formation energy -110 kJ/mol